Crystal structures (computed, from a machine-learned potential, ±3 kJ/mol per atom)

### CuWO4
Space group P2/c (No. 13), 12 atoms in the conventional cell
Cell: a = 4.674 Å, b = 5.510 Å, c = 5.042 Å, β = 94.93 °
Cu ×2; neighbours 6 O at 1.95–2.35 Å
W ×2; neighbours 6 O at 1.77–2.13 Å
O ×4; neighbours 1 W at 1.77 Å, 2 Cu at 1.98–2.35 Å
O ×4; neighbours 2 W at 1.92–2.13 Å, 1 Cu at 1.95 Å
Volume 64.7 Å³ per formula unit, formation energy -1022 kJ/mol

---

### ZnFe2P2O10
Space group Fdd2 (No. 43), 120 atoms in the conventional cell
Cell: a = 10.768 Å, b = 16.452 Å, c = 6.900 Å
Zn ×8; neighbours 4 O at 2.10 Å
Fe ×16; neighbours 6 O at 1.71–2.15 Å
P ×16; neighbours 4 O at 1.53 Å
O ×16; neighbours 1 P at 1.54 Å, 1 Fe at 1.89 Å
O ×16; neighbours 2 Fe at 1.71–1.81 Å
O ×16; neighbours 1 P at 1.54 Å, 1 Zn at 2.10 Å, 1 Fe at 2.15 Å
O ×16; neighbours 1 P at 1.53 Å, 1 Fe at 1.89 Å
O ×16; neighbours 1 P at 1.54 Å, 1 Zn at 2.10 Å, 1 Fe at 2.15 Å
Volume 152.8 Å³ per formula unit, formation energy -2714 kJ/mol

---

Crystal structures (±0.07 eV per atom)

### LiUH8PO10
Space group P4/n (No. 85), 42 atoms in the conventional cell, origin choice 2
Cell: a = 6.888 Å, c = 9.065 Å
Li ×2 at 0.7500 0.2500 0.5000
U ×2 at 0.2500 0.2500 0.0991
P ×2 at 0.7500 0.2500 0.0000
H ×8 at 0.3372 0.5814 0.7296
H ×8 at 0.9242 0.6054 0.3814
O ×8 at 0.1964 0.5793 0.1009
O ×2 at 0.2500 0.2500 0.9027
O ×8 at 0.1925 0.9654 0.6305
O ×2 at 0.7500 0.7500 0.7042
Volume 215.1 Å³ per formula unit, formation energy -40.21 eV per formula unit

---

### Li3VOF6
Space group P2_12_12_1 (No. 19), 44 atoms in the conventional cell
Cell: a = 4.988 Å, b = 5.021 Å, c = 16.500 Å
Li ×4 at 0.1838 0.0105 0.0154
Li ×4 at 0.2163 0.4570 0.8557
Li ×4 at 0.2291 0.0032 0.2511
V ×4 at 0.2280 0.4744 0.6235
O ×4 at 0.9998 0.8707 0.3935
F ×4 at 0.0214 0.7467 0.5568
F ×4 at 0.1111 0.8003 0.8474
F ×4 at 0.0739 0.7319 0.6940
F ×4 at 0.1216 0.8760 0.1245
F ×4 at 0.1395 0.6103 0.2379
F ×4 at 0.1645 0.3350 0.5190
Volume 103.3 Å³ per formula unit, formation energy -31.92 eV per formula unit

---

### Pu2HgSb
Space group Fm-3m (No. 225), 16 atoms in the conventional cell
Cell: a = 7.477 Å
Pu ×8 at 0.7500 0.7500 0.7500
Hg ×4 at 0.0000 0.0000 0.0000
Sb ×4 at 0.0000 0.5000 0.0000
Volume 104.5 Å³ per formula unit, formation energy -2.57 eV per formula unit

---

### HoMn6Ga6
Space group Fmmm (No. 69), 52 atoms in the conventional cell
Cell: a = 4.921 Å, b = 12.601 Å, c = 12.974 Å
Ho ×4 at 0.5000 0.5000 0.0000
Mn ×8 at 0.2500 0.2500 0.0000
Mn ×16 at 0.0000 0.3229 0.6760
Ga ×16 at 0.5000 0.1220 0.8867
Ga ×8 at 0.2500 0.0000 0.7500
Volume 201.1 Å³ per formula unit, formation energy -2.56 eV per formula unit